Crystal structures (calculated, from a machine-learned potential, ±1.5 kcal/mol per atom)

### CsTi3P5O19
Space group Cc (No. 9), 112 atoms in the conventional cell
Cell: a = 10.943 Å, b = 16.608 Å, c = 8.742 Å, β = 99.99 °
Cs ×4 at 0.0087 0.9269 0.1594; neighbours 11 O at 3.00–4.00 Å
Ti ×4 at 0.8616 0.6111 0.5105; neighbours 6 O at 1.85–1.97 Å
Ti ×4 at 0.1411 0.6092 0.9895; neighbours 6 O at 1.86–1.98 Å
Ti ×4 at 0.2468 0.7527 0.4980; neighbours 6 O at 1.88–2.01 Å
P ×4 at 0.9996 0.7036 0.2480; neighbours 4 O at 1.53 Å
P ×4 at 0.1251 0.2087 0.3200; neighbours 4 O at 1.49–1.60 Å
P ×4 at 0.8742 0.2084 0.1827; neighbours 4 O at 1.50–1.60 Å
P ×4 at 0.8407 0.4291 0.3729; neighbours 4 O at 1.52 Å
P ×4 at 0.1605 0.4268 0.1272; neighbours 4 O at 1.52 Å
O ×4 at 0.0922 0.2860 0.3903; neighbours 1 P at 1.49 Å, 1 Ti at 1.98 Å
O ×4 at 0.9095 0.2842 0.1088; neighbours 1 P at 1.50 Å, 1 Ti at 1.97 Å
O ×4 at 0.0818 0.7593 0.3639; neighbours 1 P at 1.54 Å, 1 Ti at 1.98 Å, 1 Cs at 3.33 Å
O ×4 at 0.9159 0.7565 0.1289; neighbours 1 P at 1.54 Å, 1 Ti at 2.01 Å, 1 Cs at 3.00 Å
O ×4 at 0.7971 0.5114 0.4199; neighbours 1 P at 1.53 Å, 1 Ti at 1.92 Å, 1 Cs at 3.82 Å
O ×4 at 0.2040 0.5085 0.0766; neighbours 1 P at 1.53 Å, 1 Ti at 1.92 Å, 1 Cs at 3.55 Å
O ×4 at 0.7815 0.3645 0.4619; neighbours 1 P at 1.53 Å, 1 Ti at 1.93 Å, 1 Cs at 3.77 Å
O ×4 at 0.2171 0.3610 0.0388; neighbours 1 P at 1.53 Å, 1 Ti at 1.96 Å, 1 Cs at 3.36 Å
O ×4 at 0.9988 0.1620 0.2554; neighbours 2 P at 1.60 Å, 2 Cs at 3.81–4.00 Å
O ×4 at 0.1864 0.2190 0.1796; neighbours 1 P at 1.51 Å, 1 Ti at 1.88 Å
O ×4 at 0.8106 0.2227 0.3200; neighbours 1 P at 1.51 Å, 1 Ti at 1.88 Å
O ×4 at 0.9177 0.6501 0.3314; neighbours 1 P at 1.53 Å, 1 Ti at 1.89 Å
O ×4 at 0.0824 0.6488 0.1690; neighbours 1 P at 1.53 Å, 1 Ti at 1.91 Å
O ×4 at 0.6925 0.6517 0.4391; neighbours 1 P at 1.50 Å, 1 Ti at 1.97 Å, 1 Cs at 3.29 Å
O ×4 at 0.3066 0.6500 0.0674; neighbours 1 P at 1.50 Å, 1 Ti at 1.94 Å
O ×4 at 0.9823 0.4278 0.4100; neighbours 1 P at 1.53 Å, 1 Ti at 1.86 Å
O ×4 at 0.0185 0.4265 0.0914; neighbours 1 P at 1.53 Å, 1 Ti at 1.85 Å
O ×4 at 0.7968 0.5826 0.6993; neighbours 1 P at 1.52 Å, 1 Ti at 1.96 Å, 1 Cs at 3.12 Å
O ×4 at 0.2047 0.5827 0.8008; neighbours 1 P at 1.52 Å, 1 Ti at 1.95 Å, 1 Cs at 3.75 Å
Volume 391.2 Å³ per formula unit, formation energy -1810 kcal/mol

### NaPb4P3O12
Space group P6_3 (No. 173), 40 atoms in the conventional cell
Cell: a = 9.660 Å, c = 7.128 Å
Na ×2 at 0.6667 0.3333 0.9986; neighbours 9 O at 2.42–2.97 Å
P ×6 at 0.4001 0.3794 0.7513; neighbours 4 O at 1.53–1.55 Å
Pb ×6 at 0.0018 0.7469 0.2526; neighbours 6 O at 2.23–2.81 Å
Pb ×2 at 0.6667 0.3333 0.4827; neighbours 9 O at 2.44–2.81 Å
O ×6 at 0.9103 0.6393 0.5763; neighbours 1 P at 1.55 Å, 3 Pb at 2.50–2.79 Å
O ×6 at 0.9284 0.6633 0.9204; neighbours 1 P at 1.54 Å, 2 Pb at 2.49–2.55 Å, 1 Na at 2.97 Å
O ×6 at 0.5848 0.4816 0.7666; neighbours 1 P at 1.55 Å, 2 Pb at 2.23–2.81 Å, 1 Na at 2.56 Å
O ×6 at 0.6754 0.5149 0.2389; neighbours 1 P at 1.53 Å, 1 Na at 2.42 Å, 2 Pb at 2.44–2.81 Å
Volume 288.0 Å³ per formula unit, formation energy -984 kcal/mol

### BaSr2Np
Space group F-43m (No. 216), 16 atoms in the conventional cell
Cell: a = 9.098 Å
Ba ×4 at 0.0000 0.0000 0.0000; neighbours 4 Np at 3.94 Å, 10 Sr at 3.94–4.55 Å
Sr ×4 at 0.2500 0.2500 0.2500; neighbours 4 Sr at 3.94 Å, 4 Ba at 3.94 Å, 6 Np at 4.55 Å
Sr ×4 at 0.5000 0.0000 0.0000; neighbours 4 Sr at 3.94 Å, 4 Np at 3.94 Å, 6 Ba at 4.55 Å
Np ×4 at 0.7500 0.7500 0.7500; neighbours 4 Ba at 3.94 Å, 10 Sr at 3.94–4.55 Å
Volume 188.3 Å³ per formula unit, formation energy 42 kcal/mol

### SrCe2O4
Space group Pnma (No. 62), 28 atoms in the conventional cell
Cell: a = 10.094 Å, b = 3.602 Å, c = 12.224 Å
Sr ×4 at 0.7408 0.2500 0.1469; neighbours 8 O at 2.62–3.07 Å
Ce ×4 at 0.6007 0.7500 0.8932; neighbours 7 O at 2.37–2.91 Å
Ce ×4 at 0.5637 0.7500 0.3819; neighbours 6 O at 2.28–2.52 Å
O ×4 at 0.5121 0.7500 0.7135; neighbours 3 Ce at 2.28–2.37 Å, 2 Sr at 2.62–3.07 Å
O ×4 at 0.5620 0.7500 0.0844; neighbours 3 Ce at 2.37–2.45 Å, 2 Sr at 2.66 Å
O ×4 at 0.6472 0.2500 0.5082; neighbours 4 Ce at 2.52–2.91 Å, 2 Sr at 2.72 Å
O ×4 at 0.7272 0.2500 0.8059; neighbours 3 Ce at 2.31–2.45 Å, 2 Sr at 2.67 Å
Volume 111.1 Å³ per formula unit, formation energy -570 kcal/mol

### NaZnTa3Si3S3O24
Space group P1 (No. 1), 105 atoms in the conventional cell
Cell: a = 8.665 Å, b = 8.680 Å, c = 22.362 Å, α = 90.38 °, β = 90.13 °, γ = 119.62 °
Na: neighbours 6 to 7 O at 2.17–3.04 Å
Ta: neighbours 6 O at 1.81–2.19 Å
Zn: neighbours 4 to 6 O at 1.87–2.32 Å
Si: neighbours 4 O at 1.54–1.70 Å
S: neighbours 4 O at 1.42–1.52 Å
O: neighbours 0 to 1 Si at 1.54–1.70 Å, 0 to 1 Ta at 1.81–2.19 Å, 0 to 1 S at 1.42–1.52 Å, 0 to 1 Zn at 1.87–2.32 Å, 0 to 1 Na at 2.17–3.04 Å
Volume 487.3 Å³ per formula unit, formation energy -1954 kcal/mol

### Na14Ba14CaN6
Space group Fm-3m (No. 225), 140 atoms in the conventional cell
Cell: a = 17.701 Å
Ba ×32 at 0.8934 0.3934 0.8934; neighbours 3 N at 2.76 Å, 1 Ca at 3.27 Å, 6 Ba at 3.77–4.15 Å, 6 Na at 4.05–4.25 Å
Ba ×24 at 0.0000 0.2862 0.5000; neighbours 1 N at 2.50 Å, 4 Ba at 4.15 Å, 8 Na at 4.36–4.47 Å
Na ×32 at 0.6716 0.1716 0.6716; neighbours 6 Na at 3.62–3.93 Å, 6 Ba at 4.25–4.36 Å
Na ×24 at 0.0000 0.2500 0.7500; neighbours 4 Na at 3.62 Å, 8 Ba at 4.05–4.47 Å
Ca ×4 at 0.0000 0.0000 0.5000; neighbours 6 N at 2.57 Å, 8 Ba at 3.27 Å
N ×24 at 0.0000 0.1452 0.5000; neighbours 5 Ba at 2.50–2.76 Å, 1 Ca at 2.57 Å
Volume 1386.4 Å³ per formula unit, formation energy -252 kcal/mol

### BaFe2Se4O12
Space group P2/c (No. 13), 38 atoms in the conventional cell
Cell: a = 10.021 Å, b = 5.229 Å, c = 13.731 Å, β = 130.21 °
Ba ×2 at 0.0000 0.0693 0.7500; neighbours 10 O at 2.75–3.18 Å
Fe ×2 at 0.5000 0.0000 0.5000; neighbours 6 O at 1.98–2.04 Å
Fe ×2 at 0.0000 0.5000 0.0000; neighbours 6 O at 1.98–2.05 Å
Se ×4 at 0.6561 0.4914 0.1811; neighbours 3 O at 1.69 Å
Se ×4 at 0.2522 0.0052 0.5952; neighbours 3 O at 1.68–1.71 Å
O ×4 at 0.2958 0.2107 0.3517; neighbours 1 Se at 1.69 Å, 1 Fe at 2.04 Å, 1 Ba at 2.75 Å
O ×4 at 0.1858 0.2885 0.0269; neighbours 1 Se at 1.70 Å, 1 Fe at 1.98 Å, 1 Ba at 3.18 Å
O ×4 at 0.0906 0.8122 0.9683; neighbours 1 Se at 1.71 Å, 1 Fe at 2.05 Å, 1 Ba at 2.85 Å
O ×4 at 0.6493 0.3076 0.5811; neighbours 1 Se at 1.70 Å, 1 Fe at 1.98 Å, 1 Ba at 2.96 Å
O ×4 at 0.8595 0.5794 0.3146; neighbours 1 Se at 1.70 Å, 1 Fe at 2.00 Å, 1 Ba at 2.78 Å
O ×4 at 0.5765 0.0535 0.8986; neighbours 1 Se at 1.68 Å, 1 Fe at 1.99 Å
Volume 274.7 Å³ per formula unit, formation energy -649 kcal/mol

### ZnXeSb3F23
Space group P2_1/c (No. 14), 112 atoms in the conventional cell
Cell: a = 10.667 Å, b = 10.470 Å, c = 18.370 Å, β = 124.88 °
Zn ×2 at 0.0000 0.0000 0.0000; neighbours 6 F at 2.00 Å
Zn ×2 at 0.5000 0.5000 0.0000; neighbours 6 F at 2.01 Å
Sb ×4 at 0.6919 0.7955 0.9884; neighbours 6 F at 1.84–1.93 Å
Sb ×4 at 0.2121 0.7076 0.0059; neighbours 6 F at 1.84–1.93 Å
Sb ×4 at 0.2307 0.5051 0.7537; neighbours 6 F at 1.85–1.92 Å
Xe ×4 at 0.7956 0.5524 0.7540; neighbours 5 F at 1.81–1.84 Å
F ×4 at 0.6731 0.4385 0.7589; neighbours 1 Xe at 1.81 Å
F ×4 at 0.9396 0.4323 0.8269; neighbours 1 Xe at 1.84 Å
F ×4 at 0.6107 0.6340 0.6822; neighbours 1 Xe at 1.84 Å
F ×4 at 0.7480 0.4512 0.6600; neighbours 1 Xe at 1.83 Å
F ×4 at 0.8065 0.6166 0.8507; neighbours 1 Xe at 1.84 Å
F ×4 at 0.8440 0.9214 0.0139; neighbours 1 Sb at 1.93 Å, 1 Zn at 2.00 Å
F ×4 at 0.7610 0.8034 0.1083; neighbours 1 Sb at 1.88 Å
F ×4 at 0.5537 0.9239 0.9618; neighbours 1 Sb at 1.84 Å
F ×4 at 0.5424 0.6691 0.9668; neighbours 1 Sb at 1.93 Å, 1 Zn at 2.01 Å
F ×4 at 0.6288 0.7891 0.8712; neighbours 1 Sb at 1.85 Å
F ×4 at 0.8319 0.6662 0.0183; neighbours 1 Sb at 1.85 Å
F ×4 at 0.0520 0.8279 0.9764; neighbours 1 Sb at 1.93 Å, 1 Zn at 2.00 Å
F ×4 at 0.1178 0.5854 0.0312; neighbours 1 Sb at 1.84 Å
F ×4 at 0.0930 0.6565 0.8861; neighbours 1 Sb at 1.88 Å
F ×4 at 0.3685 0.5868 0.0313; neighbours 1 Sb at 1.93 Å, 1 Zn at 2.01 Å
F ×4 at 0.3055 0.8279 0.9781; neighbours 1 Sb at 1.85 Å
F ×4 at 0.3253 0.7629 0.1228; neighbours 1 Sb at 1.85 Å
F ×4 at 0.3079 0.4789 0.8762; neighbours 1 Sb at 1.92 Å, 1 Zn at 2.02 Å
F ×4 at 0.0349 0.5356 0.7264; neighbours 1 Sb at 1.88 Å
F ×4 at 0.1791 0.3314 0.7332; neighbours 1 Sb at 1.87 Å
F ×4 at 0.1536 0.5247 0.6313; neighbours 1 Sb at 1.91 Å, 1 Zn at 2.01 Å
F ×4 at 0.4233 0.4713 0.7811; neighbours 1 Sb at 1.85 Å
F ×4 at 0.2703 0.6783 0.7735; neighbours 1 Sb at 1.85 Å
Volume 420.8 Å³ per formula unit, formation energy -1275 kcal/mol